# Crystal structure (calculated, ±0.03 eV per atom)

### FeN5S4Br4
Space group Cc (No. 9), 56 atoms in the conventional cell
Cell: a = 6.481 Å, b = 17.528 Å, c = 11.513 Å, β = 90.27 °
Fe ×4 at 0.7574 0.6893 0.8172
S ×4 at 0.7184 0.9501 0.1201
S ×4 at 0.9560 0.5661 0.0765
S ×4 at 0.1859 0.5582 0.2729
S ×4 at 0.3579 0.5905 0.0646
Br ×4 at 0.6021 0.7696 0.9479
Br ×4 at 0.5914 0.7374 0.6234
Br ×4 at 0.1065 0.7072 0.8029
Br ×4 at 0.6549 0.5644 0.8115
N ×4 at 0.1226 0.8446 0.0296
N ×4 at 0.4992 0.9756 0.0638
N ×4 at 0.9691 0.5847 0.2141
N ×4 at 0.3588 0.6069 0.2032
N ×4 at 0.8906 0.9994 0.0523
Volume 326.9 Å³ per formula unit, formation energy 7.74 eV per formula unit